# Relaxed crystal structures (computed, from a machine-learned potential, ±0.05 eV per atom)

### Cr2Rh2C
Space group R-3m (No. 166), 15 atoms in the conventional cell
Cell: a = 2.736 Å, c = 26.060 Å
Cr ×6 at 0.6667 0.3333 0.9554; neighbours 3 C at 1.96 Å, 3 Rh at 2.58 Å, 9 Cr at 2.74–2.81 Å
Rh ×6 at 0.3333 0.6667 0.7896; neighbours 3 Cr at 2.58 Å, 9 Rh at 2.74–2.77 Å
C ×3 at 0.0000 0.0000 0.0000; neighbours 6 Cr at 1.96 Å
Volume 56.3 Å³ per formula unit, formation energy -0.41 eV per formula unit
Same arrangement of atoms: Cr2Ir2C

### Eu2AgGe
Space group Fm-3m (No. 225), 16 atoms in the conventional cell
Cell: a = 7.503 Å
Eu ×8 at 0.7500 0.7500 0.2500; neighbours 4 Ag at 3.25 Å, 4 Ge at 3.25 Å, 6 Eu at 3.75 Å
Ag ×4 at 0.0000 0.0000 0.5000; neighbours 8 Eu at 3.25 Å
Ge ×4 at 0.0000 0.5000 0.5000; neighbours 8 Eu at 3.25 Å
Volume 105.6 Å³ per formula unit, formation energy -1.88 eV per formula unit
Same arrangement of atoms: Pm2CdIn, MgAc2Pb, LiBePt2, LiEr2Ga

### BaEuDyWO6
Space group F-43m (No. 216), 40 atoms in the conventional cell
Cell: a = 8.323 Å
Ba ×4 at 0.5000 0.5000 0.5000; neighbours 12 O at 2.95 Å
Eu ×4 at 0.0000 0.5000 0.5000; neighbours 12 O at 2.95 Å
Dy ×4 at 0.7500 0.2500 0.7500; neighbours 6 O at 2.21 Å
W ×4 at 0.7500 0.7500 0.7500; neighbours 6 O at 1.96 Å
O ×24 at 0.9850 0.7500 0.7500; neighbours 1 W at 1.96 Å, 1 Dy at 2.21 Å, 2 Eu at 2.95 Å, 2 Ba at 2.95 Å
Volume 144.1 Å³ per formula unit, formation energy -30.88 eV per formula unit
Same arrangement of atoms: SrSmFeSnO6, NaCaZrNbO6, PrEuZrVO6, KDySnWO6

### AgNi7La4Sm4O20
Space group P1 (No. 1), 144 atoms in the conventional cell
Cell: a = 10.738 Å, b = 11.169 Å, c = 17.429 Å, α = 107.76 °, β = 107.83 °, γ = 90.11 °
La: neighbours 8 to 10 O at 2.31–3.39 Å
Sm: neighbours 6 to 9 O at 2.19–3.30 Å
Ni: neighbours 4 to 6 O at 1.86–2.33 Å
Ag: neighbours 4 to 6 O at 2.08–2.76 Å
O: neighbours 0 to 2 Ni at 1.86–2.33 Å, 0 to 4 Sm at 2.19–3.30 Å, 0 to 4 La at 2.31–3.39 Å, 0 to 2 Ag at 2.08–2.76 Å
Volume 471.1 Å³ per formula unit, formation energy -88.27 eV per formula unit

### LiY3P3O12
Space group C2 (No. 5), 38 atoms in the conventional cell
Cell: a = 6.920 Å, b = 11.722 Å, c = 6.350 Å, β = 90.25 °
Li ×2 at 0.0000 0.6969 0.0000; neighbours 4 O at 1.82–1.96 Å
Y ×4 at 0.8303 0.2334 0.2441; neighbours 7 O at 2.29–2.47 Å
Y ×2 at 0.0000 0.4985 0.5000; neighbours 8 O at 2.24–2.61 Å
P ×4 at 0.2025 0.7561 0.6877; neighbours 4 O at 1.51–1.55 Å
P ×2 at 0.0000 0.4910 0.0000; neighbours 4 O at 1.53–1.55 Å
O ×4 at 0.7920 0.3499 0.5494; neighbours 1 P at 1.54 Å, 2 Y at 2.28–2.39 Å
O ×4 at 0.1094 0.4210 0.8355; neighbours 1 P at 1.53 Å, 2 Y at 2.29–2.43 Å
O ×4 at 0.1600 0.2295 0.1261; neighbours 1 P at 1.55 Å, 2 Y at 2.35–2.40 Å
O ×4 at 0.1941 0.6493 0.5449; neighbours 1 P at 1.55 Å, 2 Y at 2.24–2.35 Å
O ×4 at 0.8689 0.5685 0.8625; neighbours 1 P at 1.55 Å, 1 Li at 1.96 Å, 2 Y at 2.47–2.61 Å
O ×4 at 0.9962 0.7870 0.2324; neighbours 1 P at 1.51 Å, 1 Li at 1.82 Å, 1 Y at 2.40 Å
Volume 257.5 Å³ per formula unit, formation energy -58.64 eV per formula unit

### AcBO3
Space group R3m (No. 160), 15 atoms in the conventional cell
Cell: a = 5.195 Å, c = 8.301 Å
Ac ×3 at 0.0000 0.0000 0.9500; neighbours 9 O at 2.52–2.73 Å
B ×3 at 0.0000 0.0000 0.3945; neighbours 3 O at 1.37 Å
O ×9 at 0.1521 0.3043 0.3853; neighbours 1 B at 1.37 Å, 3 Ac at 2.52–2.73 Å
Volume 64.7 Å³ per formula unit, formation energy -16.96 eV per formula unit
Same arrangement of atoms: PuBO3, NpBO3

* * *

# Relaxed crystal structure (±0.03 eV per atom)

Na6Ca7ZrS12O48
Space group P1 (No. 1), 222 atoms in the conventional cell
Cell: a = 8.995 Å, b = 15.468 Å, c = 22.589 Å, α = 89.92 °, β = 89.93 °, γ = 89.85 °
Na: neighbours 5 to 9 O at 2.24–3.02 Å
Ca: neighbours 6 to 9 O at 2.22–3.12 Å
Zr: neighbours 6 O at 2.02–2.11 Å
S: neighbours 4 O at 1.44–1.53 Å
O: neighbours 1 S at 1.44–1.53 Å, 0 to 2 Ca at 2.22–3.12 Å, 0 to 3 Na at 2.24–3.02 Å, 0 to 1 Zr at 2.02–2.11 Å
Volume 1047.7 Å³ per formula unit, formation energy -170.59 eV per formula unit